# Relaxed crystal structure (calculated, machine-learned potential, ±0.7 kcal/mol per atom)

### Na2CoGeO4
Space group Pc (No. 7), 16 atoms in the conventional cell
Cell: a = 5.315 Å, b = 5.606 Å, c = 8.877 Å, β = 126.79 °
Na ×2 at 0.2409 0.8239 0.2514; neighbours 5 O at 2.30–3.04 Å
Na ×2 at 0.4982 0.6781 0.0065; neighbours 4 O at 2.24–2.30 Å
Co ×2 at 0.0015 0.6842 0.4996; neighbours 4 O at 1.96–1.98 Å
Ge ×2 at 0.7604 0.1834 0.2537; neighbours 4 O at 1.75 Å
O ×2 at 0.8755 0.6565 0.9562; neighbours 1 Ge at 1.76 Å, 1 Co at 1.98 Å, 2 Na at 2.30–2.33 Å
O ×2 at 0.4163 0.7049 0.5485; neighbours 1 Ge at 1.75 Å, 1 Co at 1.98 Å, 2 Na at 2.27–2.31 Å
O ×2 at 0.0634 0.2054 0.2289; neighbours 1 Ge at 1.76 Å, 1 Co at 1.96 Å, 2 Na at 2.24–2.30 Å
O ×2 at 0.7011 0.1184 0.7785; neighbours 1 Ge at 1.76 Å, 1 Co at 1.97 Å, 3 Na at 2.28–3.04 Å
Volume 105.9 Å³ per formula unit, formation energy -347 kcal/mol